Relaxed crystal structures (calculated, ±0.03 eV/atom)

### Li2CrSi6O15
Space group P-62c (No. 190), 96 atoms in the conventional cell
Cell: a = 9.758 Å, c = 14.287 Å
Li ×6 at 0.5017 0.0000 0.0000; neighbours 4 O at 1.91–1.93 Å
Li ×2 at 0.3333 0.6667 0.2500; neighbours 3 O at 1.97 Å
Cr ×4 at 0.3333 0.6667 0.5011; neighbours 6 O at 1.87–1.91 Å
Si ×12 at 0.1308 0.3673 0.1428; neighbours 4 O at 1.60–1.65 Å
Si ×12 at 0.2420 0.3679 0.8560; neighbours 4 O at 1.60–1.62 Å
O ×12 at 0.0540 0.2947 0.8636; neighbours 2 Si at 1.60 Å
O ×12 at 0.2802 0.2288 0.8816; neighbours 2 Si at 1.60–1.62 Å
O ×6 at 0.4389 0.1770 0.7500; neighbours 2 Si at 1.65 Å, 1 Li at 1.97 Å
O ×6 at 0.2983 0.4264 0.7500; neighbours 2 Si at 1.61 Å
O ×12 at 0.5136 0.1683 0.9236; neighbours 1 Si at 1.60 Å, 1 Cr at 1.91 Å, 1 Li at 1.93 Å
O ×12 at 0.6594 0.1697 0.0728; neighbours 1 Si at 1.60 Å, 1 Cr at 1.87 Å, 1 Li at 1.91 Å
Volume 294.6 Å³ per formula unit, formation energy -2.922 eV/atom

---

### Li2CrSi3O8
Space group P2_1 (No. 4), 28 atoms in the conventional cell
Cell: a = 6.601 Å, b = 7.903 Å, c = 6.865 Å, β = 111.49 °
Li ×2 at 0.3086 0.3377 0.2386; neighbours 4 O at 1.87–2.37 Å
Li ×2 at 0.1201 0.7981 0.5552; neighbours 5 O at 2.01–2.45 Å
Cr ×2 at 0.4878 0.4940 0.6419; neighbours 4 O at 1.98–2.08 Å
Si ×2 at 0.9074 0.5427 0.0695; neighbours 4 O at 1.57–1.64 Å
Si ×2 at 0.7296 0.1724 0.0449; neighbours 4 O at 1.57–1.64 Å
Si ×2 at 0.6954 0.6556 0.3505; neighbours 4 O at 1.60–1.66 Å
O ×2 at 0.5003 0.7198 0.1354; neighbours 2 Si at 1.61–1.64 Å
O ×2 at 0.8430 0.0451 0.9256; neighbours 2 Si at 1.64 Å, 1 Li at 2.03 Å
O ×2 at 0.8720 0.3447 0.1064; neighbours 2 Si at 1.62 Å, 1 Li at 2.33 Å
O ×2 at 0.2655 0.1151 0.1387; neighbours 1 Si at 1.57 Å, 1 Li at 1.87 Å, 1 Cr at 2.01 Å
O ×2 at 0.9114 0.6405 0.2824; neighbours 2 Si at 1.64–1.66 Å, 1 Li at 2.25 Å
O ×2 at 0.7265 0.1042 0.2592; neighbours 1 Si at 1.57 Å, 1 Cr at 1.98 Å, 1 Li at 2.01 Å
O ×2 at 0.6424 0.4736 0.4276; neighbours 1 Si at 1.61 Å, 2 Li at 2.06–2.37 Å, 1 Cr at 2.08 Å
O ×2 at 0.7337 0.8117 0.5081; neighbours 1 Si at 1.60 Å, 2 Li at 1.87–2.45 Å, 1 Cr at 2.04 Å
Volume 166.6 Å³ per formula unit, formation energy -2.794 eV/atom

---

### Li7Cr3Si2O12
Space group C2/m (No. 12), 48 atoms in the conventional cell
Cell: a = 4.843 Å, b = 8.388 Å, c = 9.599 Å, β = 99.68 °
Li ×2 at 0.5000 0.0000 0.5000; neighbours 6 O at 2.05 Å
Li ×4 at 0.2449 0.5000 0.2559; neighbours 6 O at 1.97–2.16 Å
Li ×8 at 0.2446 0.3368 0.7442; neighbours 6 O at 1.97–2.16 Å
Cr ×2 at 0.0000 0.0000 0.0000; neighbours 6 O at 1.96 Å
Cr ×4 at 0.5000 0.1668 0.0000; neighbours 6 O at 1.96 Å
Si ×4 at 0.0000 0.1667 0.5000; neighbours 6 O at 1.82 Å
O ×4 at 0.1268 0.5000 0.8801; neighbours 3 Cr at 1.97 Å, 3 Li at 2.04 Å
O ×4 at 0.4067 0.5000 0.6036; neighbours 2 Si at 1.82 Å, 4 Li at 1.97–2.16 Å
O ×8 at 0.1515 0.3139 0.3964; neighbours 2 Si at 1.82 Å, 4 Li at 1.97–2.16 Å
O ×8 at 0.8726 0.1667 0.1177; neighbours 3 Cr at 1.96 Å, 3 Li at 2.09 Å
Volume 192.2 Å³ per formula unit, formation energy -2.582 eV/atom